## Crystal structures (calculated, from a machine-learned potential, ±0.05 eV per atom)

Ce4Ni3Pt
Space group Pmm2 (No. 25), 8 atoms in the conventional cell
Cell: a = 3.799 Å, b = 4.375 Å, c = 10.644 Å
Ce ×1; neighbours 6 Ni at 2.92–2.96 Å, 1 Pt at 3.06 Å, 10 Ce at 3.59–4.37 Å
Ce ×1; neighbours 5 Ni at 2.96–2.99 Å, 2 Pt at 3.04 Å, 10 Ce at 3.71–4.37 Å
Ce ×1; neighbours 4 Pt at 2.96 Å, 3 Ni at 3.04–3.05 Å, 10 Ce at 3.71–4.37 Å
Ce ×1; neighbours 7 Ni at 2.95–2.96 Å, 10 Ce at 3.59–4.37 Å
Ni ×1; neighbours 2 Ni at 2.73 Å, 7 Ce at 2.92–2.99 Å
Ni ×1; neighbours 2 Ni at 2.73 Å, 7 Ce at 2.95–3.04 Å
Ni ×1; neighbours 2 Pt at 2.82 Å, 7 Ce at 2.96–3.05 Å
Pt ×1; neighbours 2 Ni at 2.82 Å, 7 Ce at 2.96–3.06 Å
Volume 176.9 Å³ per formula unit, formation energy -4.47 eV per formula unit

DyMn2
Space group Fd-3m (No. 227), 24 atoms in the conventional cell
Cell: a = 7.614 Å
Dy ×8; neighbours 12 Mn at 3.16 Å, 4 Dy at 3.30 Å
Mn ×16; neighbours 6 Mn at 2.69 Å, 6 Dy at 3.16 Å
Volume 55.2 Å³ per formula unit, formation energy -0.07 eV per formula unit
Same arrangement of atoms: TaV2, LaOs2, CaRh2, TmNi2

ZnV2O4
Space group R3m (No. 160), 42 atoms in the conventional cell
Cell: a = 5.930 Å, c = 14.626 Å
V ×3; neighbours 4 O at 1.91 Å
V ×9; neighbours 6 O at 1.98–2.07 Å
Zn ×3; neighbours 4 O at 1.96–1.97 Å
Zn ×3; neighbours 6 O at 2.07–2.10 Å
O ×3; neighbours 4 V at 1.92–2.07 Å
O ×3; neighbours 1 Zn at 1.97 Å, 3 V at 2.02 Å
O ×9; neighbours 3 V at 1.91–2.03 Å, 1 Zn at 2.10 Å
O ×9; neighbours 2 Zn at 1.96–2.07 Å, 2 V at 1.98 Å
Volume 74.2 Å³ per formula unit, formation energy -16.26 eV per formula unit
Same arrangement of atoms: CaFe2O4, ZnCu2O4, MgAl2O4, MgCr2O4

Na18Mg8Ta16Si21S15O144
Space group P1 (No. 1), 222 atoms in the conventional cell
Cell: a = 8.780 Å, b = 15.159 Å, c = 22.136 Å, α = 90.09 °, β = 90.11 °, γ = 90.03 °
Na: neighbours 5 to 8 O at 2.19–3.03 Å
Mg: neighbours 5 to 6 O at 1.89–2.36 Å
Ta: neighbours 6 O at 1.82–2.29 Å
Si: neighbours 4 O at 1.54–1.75 Å
S: neighbours 4 O at 1.42–1.53 Å
O: neighbours 0 to 1 Si at 1.54–1.75 Å, 0 to 1 Mg at 1.89–2.36 Å, 0 to 3 Na at 2.19–3.03 Å, 0 to 1 S at 1.42–1.53 Å, 0 to 1 Ta at 1.82–2.29 Å
Volume 2946.1 Å³ per formula unit, formation energy -570.30 eV per formula unit